# Mixtures of solids and their lowest-energy products at 0 K (calculated, from a machine-learned potential)

Ga2S3 + 3 Zn ⟶ 2 Ga + 3 ZnS   -1.94 ± 0.3 eV
2 IrSe2 + SnSe ⟶ SnIr2Se5   -0.26 ± 0.2 eV
CuBr2 + Zn ⟶ Cu + ZnBr2   -2.03 ± 0.08 eV
LaF3 + Ru: no products of lower energy found
5 TcCl4 + 4 Ta ⟶ 5 Tc + 4 TaCl5   -16.03 ± 0.6 eV
As2Te3 + BeTe: no products of lower energy found
Er2Te3 + Ce2Te3: no products of lower energy found
EuF2 + K: no products of lower energy found


H2S + Cr2S3: no products of lower energy found
3 PtCl2 + MoCl6 -> MoCl3 + 3 PtCl3   -68 ± 11 kJ/mol
FeBr2 + 4 Ni -> NiBr2 + FeNi3   -9 ± 13 kJ/mol
Ag2Se + Cu -> Ag + AgCuSe   -12 ± 15 kJ/mol
ZnCl2 + Co: no products of lower energy found
Al2O3 + CuO: no products of lower energy found
5 MnI2 + 4 Pr -> 5 Mn + 2 Pr2I5   -860 ± 40 kJ/mol
BaTe + U: no products of lower energy found
2 TiO2 + 2 Cs -> TiO + Cs2TiO3   -161 ± 15 kJ/mol
CaO + Au2O3 -> CaAu2O4   -151 ± 11 kJ/mol


SiBr4 + Hg: no products of lower energy found
2 Ag2O + Sn ⟶ 4 Ag + SnO2   -5.27 ± 0.14 eV
Y2S3 + Ir: no products of lower energy found
La2S3 + PbS: no products of lower energy found
Si3N4 + 7 Er ⟶ 4 ErN + 3 ErSi   -12.25 ± 1.2 eV
OsSe2 + Th ⟶ Os + ThSe2   -5.17 ± 0.15 eV